## Relaxed crystal structures (computed, ±3 kJ/mol per atom)

Tb2Mo2O7
Space group Fd-3m (No. 227), 88 atoms in the conventional cell
Cell: a = 10.258 Å
Tb ×16; neighbours 8 O at 2.22–2.46 Å
Mo ×16; neighbours 6 O at 2.02 Å
O ×8; neighbours 4 Tb at 2.22 Å
O ×48; neighbours 2 Mo at 2.02 Å, 2 Tb at 2.46 Å
Volume 134.9 Å³ per formula unit, formation energy -3007 kJ/mol

Tb2Mo4O15
Space group P2_1/c (No. 14), 42 atoms in the conventional cell
Cell: a = 6.791 Å, b = 9.642 Å, c = 10.554 Å, β = 105.70 °
Tb ×4; neighbours 7 O at 2.27–2.37 Å
Mo ×4; neighbours 4 O at 1.75–1.79 Å
Mo ×4; neighbours 5 O at 1.74–2.47 Å
O ×4; neighbours 1 Mo at 1.76 Å, 1 Tb at 2.29 Å
O ×4; neighbours 1 Mo at 1.75 Å, 1 Tb at 2.36 Å
O ×4; neighbours 1 Mo at 1.75 Å, 1 Tb at 2.29 Å
O ×2; neighbours 2 Mo at 1.87 Å
O ×4; neighbours 2 Mo at 1.79–2.47 Å, 1 Tb at 2.33 Å
O ×4; neighbours 1 Mo at 1.74 Å, 1 Tb at 2.31 Å
O ×4; neighbours 1 Mo at 1.76 Å, 1 Tb at 2.27 Å
O ×4; neighbours 1 Mo at 1.74 Å, 1 Tb at 2.37 Å
Volume 332.6 Å³ per formula unit, formation energy -5047 kJ/mol

Tb2Mo3O12
Space group P-42_1m (No. 113), 34 atoms in the conventional cell
Cell: a = 7.366 Å, c = 10.592 Å
Tb ×4; neighbours 7 O at 2.25–2.40 Å
Mo ×4; neighbours 4 O at 1.75–1.80 Å
Mo ×2; neighbours 4 O at 1.76 Å
O ×4; neighbours 1 Mo at 1.75 Å, 1 Tb at 2.31 Å
O ×4; neighbours 1 Mo at 1.80 Å, 2 Tb at 2.40 Å
O ×8; neighbours 1 Mo at 1.75 Å, 1 Tb at 2.33 Å
O ×8; neighbours 1 Mo at 1.76 Å, 1 Tb at 2.25 Å
Volume 287.3 Å³ per formula unit, formation energy -4287 kJ/mol

Tb5Mo2O12
Space group C2/m (No. 12), 38 atoms in the conventional cell
Cell: a = 12.316 Å, b = 5.693 Å, c = 7.519 Å, β = 107.98 °
Tb ×4; neighbours 7 O at 2.29–2.43 Å
Tb ×4; neighbours 7 O at 2.28–2.46 Å
Tb ×2; neighbours 6 O at 2.22–2.31 Å
Mo ×4; neighbours 6 O at 1.93–2.11 Å, 1 Mo at 2.46 Å
O ×8; neighbours 1 Mo at 1.93 Å, 3 Tb at 2.29–2.46 Å
O ×8; neighbours 4 Tb at 2.29–2.31 Å
O ×4; neighbours 2 Mo at 1.97 Å, 1 Tb at 2.22 Å
O ×4; neighbours 2 Mo at 2.11 Å, 2 Tb at 2.28–2.33 Å
Volume 250.7 Å³ per formula unit, formation energy -6102 kJ/mol